Relaxed crystal structure (calculated, from a machine-learned potential, ±0.03 eV per atom)

SrLaCrSnO6
Space group F-43m (No. 216), 40 atoms in the conventional cell
Cell: a = 7.898 Å
Sr ×4; neighbours 12 O at 2.79 Å
La ×4; neighbours 12 O at 2.79 Å
Cr ×4; neighbours 6 O at 1.95 Å
Sn ×4; neighbours 6 O at 2.00 Å
O ×24; neighbours 1 Cr at 1.95 Å, 1 Sn at 2.00 Å, 2 La at 2.79 Å, 2 Sr at 2.79 Å
Volume 123.2 Å³ per formula unit, formation energy -28.13 eV per formula unit
Same arrangement of atoms: KCaDyWO6, CaNdFeHfO6, NaEuWSbO6, BaSrCoWO6